Relaxed crystal structure (computed, ±0.7 kcal/mol per atom)

ZnPbSiO4
Space group Pna2_1 (No. 33), 56 atoms in the conventional cell
Cell: a = 8.238 Å, b = 18.901 Å, c = 5.026 Å
Zn ×4 at 0.5016 0.9426 0.7225; neighbours 4 O at 1.88–1.97 Å
Zn ×4 at 0.8221 0.8441 0.7189; neighbours 4 O at 1.94–1.97 Å
Si ×4 at 0.7326 0.9274 0.2138; neighbours 4 O at 1.62–1.64 Å
Si ×4 at 0.1997 0.8221 0.7242; neighbours 4 O at 1.60–1.66 Å
Pb ×4 at 0.1475 0.9408 0.2779; neighbours 5 O at 2.29–2.83 Å
Pb ×4 at 0.0399 0.7294 0.2479; neighbours 4 O at 2.24–2.88 Å
O ×4 at 0.7043 0.9206 0.5338; neighbours 1 Si at 1.63 Å, 2 Zn at 1.97 Å
O ×4 at 0.8923 0.9742 0.1478; neighbours 1 Si at 1.62 Å, 2 Pb at 2.29–2.48 Å
O ×4 at 0.5726 0.9654 0.0849; neighbours 1 Si at 1.64 Å, 2 Zn at 1.96 Å
O ×4 at 0.7500 0.8481 0.0879; neighbours 1 Si at 1.63 Å, 1 Zn at 1.95 Å, 1 Pb at 2.41 Å
O ×4 at 0.1677 0.8182 0.0411; neighbours 1 Si at 1.62 Å, 2 Pb at 2.24–2.61 Å
O ×4 at 0.0384 0.8553 0.5723; neighbours 1 Si at 1.66 Å, 1 Zn at 1.94 Å, 2 Pb at 2.37–2.88 Å
O ×4 at 0.7184 0.7572 0.5944; neighbours 1 Si at 1.64 Å, 1 Zn at 1.95 Å, 1 Pb at 2.29 Å
O ×4 at 0.8520 0.6299 0.6436; neighbours 1 Si at 1.60 Å, 1 Zn at 1.88 Å, 1 Pb at 2.83 Å
Volume 97.8 Å³ per formula unit, formation energy -363 kcal/mol